# Lowest-energy products of mixtures of solids, 0 K (computed)

TiBr4 + BeBr2: no products of lower energy found
TcBr4 + 2 Hg -> Tc + 2 HgBr2   -116 ± 13 kJ/mol
HfBr4 + TlBr: no products of lower energy found
Sc2O3 + Gd: no products of lower energy found
SnBr4 + CaBr2: no products of lower energy found
LuCl3 + NbCl5: no products of lower energy found

---

EuSe + Er2Se3 → EuEr2Se4   -7 ± 5 kcal/mol
CoBr2 + LuBr3: no products of lower energy found
16 AuF3 + 8 TlF → 5 Au + Au3F8 + 8 TlAuF6   -336 ± 18 kcal/mol
CaI2 + Hg: no products of lower energy found
Ho2Te3 + 6 Li → 2 Ho + 3 Li2Te   -59 ± 10 kcal/mol
Tm2Se3 + U → 2 TmSe + USe   -7 ± 5 kcal/mol
3 NbCl5 + 8 Tl → 6 TlCl + Tl2Nb3Cl9   -159 ± 12 kcal/mol
5 CuO + 2 Nb → 5 Cu + Nb2O5   -273 ± 5 kcal/mol
Tc2O7 + As2O5: no products of lower energy found
DyI3 + HfI4: no products of lower energy found

---

2 RuCl3 + 3 Mn -> 2 Ru + 3 MnCl2   −232 ± 5 kcal/mol
SbCl5 + 5 Na -> Sb + 5 NaCl   −381 ± 5 kcal/mol

---

Ga2Se3 + WSe2: no products of lower energy found
3 SiTe2 + 4 Pr → 3 Si + 2 Pr2Te3   −17.44 ± 0.5 eV
AsF3 + Xe: no products of lower energy found